Relaxed crystal structure (computed, from a machine-learned potential, ±5 kJ/mol per atom)

### Mg6NbSi
Space group Amm2 (No. 38), 16 atoms in the conventional cell
Cell: a = 5.001 Å, b = 5.741 Å, c = 10.865 Å
Mg ×4 at 0.5000 0.2508 0.4240; neighbours 8 Mg at 2.86–3.10 Å, 2 Si at 3.03–3.11 Å, 2 Nb at 3.05–3.10 Å
Mg ×4 at 0.0000 0.7436 0.0801; neighbours 8 Mg at 2.80–3.15 Å, 2 Nb at 3.05 Å, 2 Si at 3.06 Å
Mg ×2 at 0.0000 0.0000 0.3200; neighbours 10 Mg at 2.87–3.15 Å, 2 Si at 2.98 Å
Mg ×2 at 0.0000 0.5000 0.3259; neighbours 10 Mg at 2.87–3.13 Å, 2 Nb at 2.98 Å
Nb ×2 at 0.5000 0.5000 0.1763; neighbours 2 Si at 2.87 Å, 10 Mg at 2.98–3.10 Å
Si ×2 at 0.5000 0.0000 0.1702; neighbours 2 Nb at 2.87 Å, 10 Mg at 2.98–3.11 Å
Volume 156.0 Å³ per formula unit, formation energy 110 kJ/mol